Mixtures of solids and their lowest-energy products at 0 K (calculated, from a machine-learned potential)

3 MoTe2 + 4 Cs2Te ⟶ 7 CsTe + CsMo3Te3
Formation energies (kJ/mol): MoTe2 -98.8; Cs2Te -354.6; CsTe -210.0; CsMo3Te3 -395.6.
ΔE = 7×(-210.0) + 1×(-395.6) − 3×(-98.8) − 4×(-354.6) ≈ -151 ± 60 kJ/mol

MgF2 + SnF2: no products of lower energy found

2 GeS2 + 4 Tl ⟶ Ge + Tl4GeS4
Formation energies (kJ/mol): GeS2 -127.6; Tl 0.0; Ge 0.0; Tl4GeS4 -359.9.
ΔE = 1×(0.0) + 1×(-359.9) − 2×(-127.6) − 4×(0.0) ≈ -105 ± 30 kJ/mol

CrF3 + BeF2: no products of lower energy found

ThBr4 + HgBr2: no products of lower energy found

LaN + TbN: no products of lower energy found

Tm2O3 + Np2O5: no products of lower energy found

GdN + PrN: no products of lower energy found

AgF + HgF2: no products of lower energy found

AcBr3 + WBr6: no products of lower energy found

---

Relaxed crystal structure (±3 kJ/mol per atom)

BaMo6Te6
Space group P-6 (No. 174), 13 atoms in the conventional cell
Cell: a = 9.326 Å, c = 4.581 Å
Ba ×1 at 0.0000 0.0000 0.5000; neighbours 9 Te at 3.49–3.61 Å, 3 Mo at 3.98 Å, 2 Ba at 4.58 Å
Te ×3 at 0.7295 0.0215 0.0000; neighbours 4 Mo at 2.79–2.86 Å, 2 Ba at 3.49 Å
Te ×3 at 0.5921 0.6381 0.5000; neighbours 4 Mo at 2.80–2.86 Å, 1 Ba at 3.61 Å
Mo ×3 at 0.5202 0.1550 0.0000; neighbours 8 Mo at 2.66–3.82 Å, 4 Te at 2.79–2.86 Å
Mo ×3 at 0.8107 0.5113 0.5000; neighbours 8 Mo at 2.64–3.82 Å, 4 Te at 2.80–2.86 Å, 1 Ba at 3.98 Å
Volume 345.1 Å³ per formula unit, formation energy −686 kJ/mol

---

Mo3Te4S2 polymorphs (±1.4 kcal/mol)

a) P-6m2, 285.9 Å³ per formula unit, energy above the lowest 0.1 kcal/mol; a = 3.385 Å, c = 28.814 Å
   Te: 3 Mo at 2.69 Å
   Mo: 0 to 6 Te at 2.69 Å, 0 to 6 Mo at 3.38 Å, 0 to 6 S at 2.46 Å
   S: 3 Mo at 2.46 Å

b) P3m1, 296.2 Å³ per formula unit, energy above the lowest 0.0 kcal/mol; a = 3.380 Å, c = 29.929 Å
   Te: 3 Mo at 2.69 Å
   Mo: 0 to 6 S at 2.46 Å, 0 to 6 Te at 2.69 Å, 0 to 6 Mo at 3.38 Å
   S: 3 Mo at 2.46 Å

---

Mo2TeSe3 polymorphs (±7 meV/atom)

a) P3m1, 168.8 Å³ per formula unit, relative energy 24 meV/atom
   Te: 3 Mo at 2.68 Å
   Mo: 0 to 6 Se at 2.53 Å, 0 to 6 Te at 2.68 Å, 0 to 6 Mo at 3.33 Å
   Se: 3 Mo at 2.53 Å

b) P3m1, 126.7 Å³ per formula unit, relative energy 0 meV/atom
   Te: 3 Mo at 2.69 Å
   Mo: 3 to 6 Se at 2.52 Å, 0 to 3 Te at 2.69 Å
   Se: 3 Mo at 2.52 Å

c) P3m1, 172.3 Å³ per formula unit, relative energy 23 meV/atom
   Te: 3 Mo at 2.69 Å
   Mo: 0 to 6 Se at 2.53 Å, 0 to 6 Te at 2.69 Å, 0 to 6 Mo at 3.33 Å
   Se: 3 Mo at 2.53 Å